Relaxed crystal structures (computed, from a machine-learned potential, ±0.7 kcal/mol per atom)

### Ba6Nb4S13O3
Space group Pnma (No. 62), 104 atoms in the conventional cell
Cell: a = 24.076 Å, b = 14.207 Å, c = 7.794 Å
Ba ×4; neighbours 2 O at 2.82 Å, 7 S at 3.15–3.87 Å
Ba ×4; neighbours 1 O at 2.78 Å, 9 S at 3.18–3.67 Å
Ba ×8; neighbours 2 O at 2.82–2.83 Å, 7 S at 3.13–3.42 Å
Ba ×8; neighbours 1 O at 2.72 Å, 9 S at 3.19–3.88 Å
Nb ×8; neighbours 1 O at 1.82 Å, 3 S at 2.26–2.30 Å
Nb ×4; neighbours 4 S at 2.25–2.29 Å
Nb ×4; neighbours 1 O at 1.82 Å, 3 S at 2.23–2.31 Å
S ×8; neighbours 1 Nb at 2.30 Å, 4 Ba at 3.18–3.35 Å
S ×4; neighbours 1 Nb at 2.23 Å, 4 Ba at 3.41–3.88 Å
S ×8; neighbours 1 Nb at 2.31 Å, 4 Ba at 3.21–3.42 Å
S ×4; neighbours 1 Nb at 2.25 Å, 3 Ba at 3.20–3.37 Å
S ×8; neighbours 1 Nb at 2.26 Å, 3 Ba at 3.15–3.27 Å
S ×8; neighbours 1 Nb at 2.27 Å, 4 Ba at 3.25–3.67 Å
S ×4; neighbours 1 Nb at 2.29 Å, 3 Ba at 3.22–3.26 Å
S ×8; neighbours 1 Nb at 2.27 Å, 4 Ba at 3.13–3.61 Å
O ×4; neighbours 1 Nb at 1.82 Å, 3 Ba at 2.78–2.83 Å
O ×8; neighbours 1 Nb at 1.82 Å, 3 Ba at 2.72–2.82 Å
Volume 666.4 Å³ per formula unit, formation energy -1220 kcal/mol

### BaSrNbSbO6
Space group P1 (No. 1), 40 atoms in the conventional cell
Cell: a = 8.409 Å, b = 8.566 Å, c = 8.628 Å, α = 87.55 °, β = 88.48 °, γ = 87.26 °
Ba ×1; neighbours 11 O at 2.69–3.63 Å
Ba ×1; neighbours 12 O at 2.66–3.62 Å
Ba ×1; neighbours 11 O at 2.67–3.55 Å
Ba ×1; neighbours 10 O at 2.66–3.59 Å
Sr ×1; neighbours 10 O at 2.47–2.98 Å
Sr ×1; neighbours 5 O at 2.47–3.19 Å
Sr ×1; neighbours 7 O at 2.48–3.28 Å
Sr ×1; neighbours 10 O at 2.52–3.31 Å
Nb ×1; neighbours 6 O at 1.86–2.20 Å
Nb ×1; neighbours 6 O at 1.85–2.19 Å
Nb ×1; neighbours 6 O at 1.85–2.21 Å
Nb ×1; neighbours 6 O at 1.86–2.16 Å
Sb ×1; neighbours 3 O at 1.96–2.00 Å
Sb ×1; neighbours 3 O at 1.98–2.01 Å
Sb ×1; neighbours 3 O at 1.97–2.04 Å
Sb ×1; neighbours 3 O at 1.95–1.99 Å
O ×1; neighbours 1 Sb at 1.96 Å, 1 Nb at 2.13 Å, 3 Sr at 2.58–3.28 Å, 1 Ba at 3.38 Å
O ×1; neighbours 1 Sb at 1.98 Å, 1 Nb at 2.15 Å, 2 Sr at 2.63–2.72 Å, 1 Ba at 3.20 Å
O ×1; neighbours 1 Sb at 1.99 Å, 1 Nb at 2.17 Å, 2 Sr at 2.63–2.98 Å, 1 Ba at 2.97 Å
O ×1; neighbours 1 Sb at 1.95 Å, 1 Nb at 2.14 Å, 2 Sr at 2.52–2.65 Å
O ×1; neighbours 1 Nb at 1.91 Å, 2 Sr at 2.55–3.31 Å, 2 Ba at 2.70–3.55 Å
O ×1; neighbours 1 Nb at 1.91 Å, 1 Sr at 2.47 Å, 2 Ba at 2.78–3.17 Å
O ×1; neighbours 1 Nb at 1.87 Å, 1 Sr at 2.54 Å, 2 Ba at 2.73–3.38 Å
O ×1; neighbours 1 Nb at 1.88 Å, 1 Sr at 2.67 Å, 2 Ba at 2.68–3.63 Å
O ×1; neighbours 1 Nb at 1.85 Å, 1 Sr at 2.48 Å, 2 Ba at 2.91–3.12 Å
O ×1; neighbours 1 Nb at 1.86 Å, 1 Sr at 2.53 Å, 2 Ba at 2.75–3.27 Å
O ×1; neighbours 1 Nb at 1.85 Å, 2 Sr at 2.48–3.19 Å, 2 Ba at 2.91–3.34 Å
O ×1; neighbours 1 Nb at 1.86 Å, 1 Sr at 2.56 Å, 1 Ba at 2.69 Å
O ×1; neighbours 1 Nb at 1.87 Å, 3 Ba at 2.66–3.09 Å
O ×1; neighbours 1 Nb at 1.90 Å, 1 Sr at 2.56 Å, 2 Ba at 2.66–3.00 Å
O ×1; neighbours 1 Nb at 1.87 Å, 3 Ba at 2.67–3.22 Å
O ×1; neighbours 1 Nb at 1.89 Å, 1 Sr at 2.47 Å, 3 Ba at 2.73–3.37 Å
O ×1; neighbours 1 Sb at 2.00 Å, 1 Nb at 2.07 Å, 1 Sr at 2.54 Å, 2 Ba at 2.84–3.59 Å
O ×1; neighbours 1 Sb at 1.97 Å, 1 Nb at 2.10 Å, 1 Sr at 2.47 Å, 1 Ba at 2.86 Å
O ×1; neighbours 1 Sb at 2.01 Å, 1 Nb at 2.16 Å, 2 Sr at 2.55–2.64 Å, 2 Ba at 3.30–3.55 Å
O ×1; neighbours 1 Sb at 2.04 Å, 1 Nb at 2.13 Å, 2 Sr at 2.56–2.70 Å, 2 Ba at 3.25–3.62 Å
O ×1; neighbours 1 Sb at 1.98 Å, 1 Nb at 2.19 Å, 2 Ba at 2.67–3.31 Å, 1 Sr at 2.76 Å
O ×1; neighbours 1 Sb at 1.97 Å, 1 Nb at 2.16 Å, 2 Sr at 2.57–3.25 Å, 2 Ba at 2.77–3.32 Å
O ×1; neighbours 1 Sb at 1.99 Å, 1 Nb at 2.21 Å, 2 Ba at 2.75–2.94 Å, 1 Sr at 3.03 Å
O ×1; neighbours 1 Sb at 1.99 Å, 1 Nb at 2.20 Å, 2 Ba at 2.66–3.06 Å, 1 Sr at 2.77 Å
Volume 155.0 Å³ per formula unit, formation energy -636 kcal/mol

### Ba6Nb14Si4O47
Space group P6_3cm (No. 185), 142 atoms in the conventional cell
Cell: a = 8.995 Å, c = 27.811 Å
Ba ×6; neighbours 13 O at 2.66–3.35 Å
Ba ×6; neighbours 13 O at 2.86–3.46 Å
Nb ×6; neighbours 6 O at 1.84–2.08 Å
Nb ×4; neighbours 6 O at 1.89–2.09 Å
Nb ×6; neighbours 6 O at 1.89–2.07 Å
Nb ×6; neighbours 6 O at 1.84–2.16 Å
Nb ×6; neighbours 6 O at 1.88–2.07 Å
Si ×4; neighbours 4 O at 1.62 Å
Si ×4; neighbours 4 O at 1.61 Å
O ×6; neighbours 2 Nb at 1.88 Å
O ×6; neighbours 3 Nb at 2.08–2.09 Å, 1 Ba at 2.87 Å
O ×12; neighbours 1 Si at 1.63 Å, 1 Nb at 2.06 Å, 2 Ba at 2.86–2.99 Å
O ×6; neighbours 2 Nb at 1.93 Å, 1 Ba at 2.93 Å
O ×6; neighbours 2 Nb at 1.92 Å, 1 Ba at 3.04 Å
O ×12; neighbours 2 Nb at 1.89–2.08 Å, 2 Ba at 2.83–3.14 Å
O ×12; neighbours 2 Nb at 1.88–2.09 Å, 2 Ba at 2.89–3.06 Å
O ×12; neighbours 1 Si at 1.63 Å, 1 Nb at 2.06 Å, 2 Ba at 2.79–3.01 Å
O ×6; neighbours 3 Nb at 2.04–2.16 Å, 1 Ba at 2.66 Å
O ×4; neighbours 2 Si at 1.61 Å
O ×6; neighbours 2 Nb at 1.84–2.07 Å, 3 Ba at 3.24–3.35 Å
O ×6; neighbours 2 Nb at 1.84–2.07 Å, 3 Ba at 3.12–3.46 Å
Volume 974.3 Å³ per formula unit, formation energy -5047 kcal/mol

### BaNb10SiO19
Space group P6_3 (No. 173), 62 atoms in the conventional cell
Cell: a = 7.741 Å, c = 14.388 Å
Ba ×2; neighbours 12 O at 2.81–2.96 Å
Nb ×6; neighbours 5 O at 2.04–2.21 Å, 4 Nb at 2.79–2.85 Å
Nb ×2; neighbours 6 O at 1.95–2.03 Å
Nb ×6; neighbours 5 O at 2.05–2.21 Å, 4 Nb at 2.77–2.85 Å
Nb ×6; neighbours 6 O at 2.03–2.18 Å, 2 Nb at 2.78 Å
Si ×2; neighbours 4 O at 1.61–1.65 Å
O ×2; neighbours 1 Si at 1.65 Å, 3 Nb at 2.18 Å
O ×6; neighbours 1 Si at 1.61 Å, 2 Nb at 2.11–2.14 Å
O ×6; neighbours 3 Nb at 2.05–2.09 Å, 1 Ba at 2.86 Å
O ×6; neighbours 3 Nb at 2.04–2.08 Å, 1 Ba at 2.96 Å
O ×6; neighbours 3 Nb at 2.03–2.09 Å, 1 Ba at 2.94 Å
O ×6; neighbours 3 Nb at 2.03–2.21 Å, 1 Ba at 2.81 Å
O ×6; neighbours 3 Nb at 1.95–2.21 Å
Volume 373.3 Å³ per formula unit, formation energy -1977 kcal/mol

---

Relaxed crystal structure (±0.03 eV per atom)

Ba2SmNbO6
Space group Pn-3 (No. 201), 40 atoms in the conventional cell, origin choice 2
Cell: a = 8.499 Å
Ba ×2 at 0.2500 0.2500 0.2500; neighbours 12 O at 3.01 Å
Ba ×6 at 0.7500 0.7500 0.2500; neighbours 12 O at 2.81–3.21 Å
Sm ×4 at 0.0000 0.0000 0.0000; neighbours 6 O at 2.28 Å
Nb ×4 at 0.5000 0.5000 0.5000; neighbours 6 O at 1.99 Å
O ×24 at 0.9839 0.0175 0.2671; neighbours 1 Nb at 1.99 Å, 1 Sm at 2.28 Å, 4 Ba at 2.81–3.21 Å
Volume 153.5 Å³ per formula unit, formation energy −33.76 eV per formula unit